# Crystal structures (calculated, machine-learned potential, ±5 kJ/mol per atom)

### AlO
Space group R3m (No. 160), 6 atoms in the conventional cell
Cell: a = 2.940 Å, c = 8.870 Å
Al ×3; neighbours 4 O at 1.92–2.06 Å
O ×3; neighbours 4 Al at 1.92–2.06 Å
Volume 22.1 Å³ per formula unit, formation energy -370 kJ/mol
Same arrangement of atoms: TcN, ZrO

### Ho5Si3C
Space group P6_3/mcm (No. 193), 18 atoms in the conventional cell
Cell: a = 8.334 Å, c = 6.316 Å
Ho ×4; neighbours 6 Si at 2.97 Å, 8 Ho at 3.16–3.68 Å
Ho ×6; neighbours 2 C at 2.45 Å, 5 Si at 2.96–3.52 Å, 10 Ho at 3.23–3.68 Å
Si ×6; neighbours 9 Ho at 2.96–3.52 Å
C ×2; neighbours 6 Ho at 2.45 Å
Volume 189.9 Å³ per formula unit, formation energy -635 kJ/mol
Same arrangement of atoms: Lu5NiPb3, Tb5BSi3, Lu5BSi3, La5Pb3C

### MgGa2
Space group C2/m (No. 12), 12 atoms in the conventional cell
Cell: a = 9.834 Å, b = 3.123 Å, c = 7.936 Å, β = 113.87 °
Mg ×4; neighbours 10 Ga at 2.93–2.98 Å, 2 Mg at 3.12 Å
Ga ×4; neighbours 4 Ga at 2.88–2.90 Å, 5 Mg at 2.96–2.98 Å
Ga ×4; neighbours 4 Ga at 2.87 Å, 5 Mg at 2.93–2.97 Å
Volume 55.7 Å³ per formula unit, formation energy -22 kJ/mol

### HoOs3
Space group Cmcm (No. 63), 16 atoms in the conventional cell
Cell: a = 5.289 Å, b = 12.936 Å, c = 4.202 Å
Ho ×4; neighbours 12 Os at 3.00–3.84 Å, 6 Ho at 3.49–4.20 Å
Os ×8; neighbours 7 Os at 2.37–2.91 Å, 4 Ho at 3.08–3.84 Å
Os ×4; neighbours 8 Os at 2.61–3.47 Å, 4 Ho at 3.00–3.12 Å
Volume 71.9 Å³ per formula unit, formation energy 88 kJ/mol

### Li6CrFe3P6O24
Space group P1 (No. 1), 40 atoms in the conventional cell
Cell: a = 8.389 Å, b = 8.407 Å, c = 8.502 Å, α = 119.18 °, β = 90.62 °, γ = 118.94 °
Li ×1; neighbours 4 O at 1.91–2.15 Å
Li ×1; neighbours 6 O at 2.01–2.42 Å
Li ×1; neighbours 4 O at 1.97–2.14 Å
Li ×1; neighbours 6 O at 2.01–2.41 Å
Li ×1; neighbours 4 O at 1.91–2.18 Å
Li ×1; neighbours 4 O at 1.97–2.13 Å
Cr ×1; neighbours 6 O at 1.92–1.99 Å
Fe ×1; neighbours 6 O at 1.90–2.04 Å
Fe ×1; neighbours 6 O at 1.96–2.09 Å
Fe ×1; neighbours 6 O at 1.95–2.09 Å
P ×1; neighbours 4 O at 1.53 Å
P ×1; neighbours 4 O at 1.50–1.55 Å
P ×1; neighbours 4 O at 1.52–1.55 Å
P ×1; neighbours 4 O at 1.52–1.56 Å
P ×1; neighbours 4 O at 1.50–1.54 Å
P ×1; neighbours 4 O at 1.53 Å
O ×1; neighbours 1 P at 1.53 Å, 1 Fe at 1.96 Å, 1 Li at 2.33 Å
O ×1; neighbours 1 P at 1.53 Å, 1 Fe at 1.98 Å, 1 Li at 2.15 Å
O ×1; neighbours 1 P at 1.53 Å, 1 Li at 1.91 Å, 1 Fe at 2.01 Å
O ×1; neighbours 1 P at 1.53 Å, 1 Fe at 1.98 Å, 1 Li at 2.01 Å
O ×1; neighbours 1 P at 1.53 Å, 1 Li at 1.99 Å, 1 Fe at 1.99 Å
O ×1; neighbours 1 P at 1.54 Å, 1 Cr at 1.99 Å, 1 Li at 2.17 Å
O ×1; neighbours 1 P at 1.53 Å, 1 Fe at 1.98 Å, 1 Li at 2.01 Å
O ×1; neighbours 1 P at 1.55 Å, 2 Li at 1.97–2.17 Å, 1 Fe at 2.09 Å
O ×1; neighbours 1 P at 1.54 Å, 1 Fe at 2.03 Å, 2 Li at 2.13–2.42 Å
O ×1; neighbours 1 P at 1.52 Å, 1 Fe at 1.97 Å, 1 Li at 2.06 Å
O ×1; neighbours 1 P at 1.56 Å, 1 Cr at 1.99 Å, 2 Li at 2.01–2.14 Å
O ×1; neighbours 1 P at 1.50 Å, 1 Fe at 1.90 Å
O ×1; neighbours 1 P at 1.50 Å, 1 Cr at 1.92 Å
O ×1; neighbours 1 P at 1.55 Å, 2 Li at 2.00–2.15 Å, 1 Fe at 2.04 Å
O ×1; neighbours 1 P at 1.52 Å, 1 Cr at 1.95 Å, 1 Li at 2.06 Å
O ×1; neighbours 1 P at 1.54 Å, 1 Fe at 2.02 Å, 2 Li at 2.14–2.41 Å
O ×1; neighbours 1 P at 1.54 Å, 2 Li at 1.97–2.18 Å, 1 Fe at 2.09 Å
O ×1; neighbours 1 P at 1.53 Å, 1 Cr at 1.96 Å, 1 Li at 2.01 Å
O ×1; neighbours 1 P at 1.53 Å, 1 Fe at 2.03 Å, 1 Li at 2.11 Å
O ×1; neighbours 1 P at 1.53 Å, 1 Fe at 1.99 Å, 1 Li at 2.00 Å
O ×1; neighbours 1 P at 1.54 Å, 1 Fe at 1.97 Å, 1 Li at 2.01 Å
O ×1; neighbours 1 P at 1.53 Å, 1 Li at 1.91 Å, 1 Cr at 1.98 Å
O ×1; neighbours 1 P at 1.53 Å, 1 Fe at 1.96 Å, 1 Li at 2.18 Å
O ×1; neighbours 1 P at 1.53 Å, 1 Fe at 1.95 Å, 1 Li at 2.35 Å
Volume 433.6 Å³ per formula unit, formation energy -9427 kJ/mol

### K2TlAuCl6
Space group I4/mmm (No. 139), 20 atoms in the conventional cell
Cell: a = 7.595 Å, c = 10.093 Å
K ×4; neighbours 12 Cl at 3.69–3.80 Å
Tl ×2; neighbours 6 Cl at 2.51–2.72 Å
Au ×2; neighbours 6 Cl at 2.33–2.86 Å
Cl ×8; neighbours 1 Tl at 2.51 Å, 1 Au at 2.86 Å, 4 K at 3.69 Å
Cl ×4; neighbours 1 Au at 2.33 Å, 1 Tl at 2.72 Å, 4 K at 3.80 Å
Volume 291.1 Å³ per formula unit, formation energy -1158 kJ/mol
Same arrangement of atoms: Sr2SnVO6, Sr2CoFeO6, Sr2SnNbO6, Rb2LiPdF6

### Hf5N5O2
Space group C2/m (No. 12), 24 atoms in the conventional cell
Cell: a = 10.370 Å, b = 3.059 Å, c = 9.066 Å, β = 105.57 °
Hf ×4; neighbours 1 O at 2.15 Å, 5 N at 2.15–2.21 Å
Hf ×4; neighbours 2 O at 2.21 Å, 6 N at 2.25–3.02 Å
Hf ×2; neighbours 2 O at 2.11 Å, 4 N at 2.19 Å
N ×2; neighbours 6 Hf at 2.15–3.02 Å
N ×4; neighbours 5 Hf at 2.19–2.38 Å
N ×4; neighbours 5 Hf at 2.20–2.31 Å
O ×4; neighbours 4 Hf at 2.11–2.21 Å
Volume 138.5 Å³ per formula unit, formation energy -2629 kJ/mol

### Tm3GaC
Space group R3m (No. 160), 15 atoms in the conventional cell
Cell: a = 7.801 Å, c = 9.990 Å
Tm ×9; neighbours 1 C at 2.19 Å, 2 Ga at 2.80–2.89 Å, 8 Tm at 3.45–4.35 Å
Ga ×3; neighbours 6 Tm at 2.80–2.89 Å
C ×3; neighbours 3 Tm at 2.19 Å
Volume 175.4 Å³ per formula unit, formation energy 218 kJ/mol